## Crystal structures (computed, from a machine-learned potential, ±0.04 eV per atom)

### Ba2SrP2O8
Space group R-3m (No. 166), 39 atoms in the conventional cell
Cell: a = 5.506 Å, c = 20.621 Å
Ba ×6; neighbours 10 O at 2.54–2.86 Å
Sr ×3; neighbours 12 O at 2.62–3.18 Å
P ×6; neighbours 4 O at 1.52–1.55 Å
O ×18; neighbours 1 P at 1.55 Å, 1 Sr at 2.62 Å, 3 Ba at 2.83–2.86 Å
O ×6; neighbours 1 P at 1.52 Å, 1 Ba at 2.54 Å, 3 Sr at 3.18 Å
Volume 180.5 Å³ per formula unit, formation energy -42.62 eV per formula unit
Same arrangement of atoms: K2SrBe2F8

---

### Ba2P2TeO9
Space group P-1 (No. 2), 28 atoms in the conventional cell
Cell: a = 6.900 Å, b = 7.352 Å, c = 8.850 Å, α = 76.93 °, β = 80.01 °, γ = 75.67 °
Ba ×2; neighbours 11 O at 2.65–3.48 Å
Ba ×2; neighbours 10 O at 2.67–3.53 Å
Te ×2; neighbours 5 O at 1.91–2.18 Å
P ×2; neighbours 4 O at 1.52–1.61 Å
P ×2; neighbours 4 O at 1.50–1.59 Å
O ×2; neighbours 1 P at 1.53 Å, 3 Ba at 2.67–2.79 Å
O ×2; neighbours 2 Te at 1.91–2.13 Å, 2 Ba at 2.95–3.05 Å
O ×2; neighbours 1 P at 1.50 Å, 2 Ba at 2.68–2.73 Å
O ×2; neighbours 1 P at 1.52 Å, 3 Ba at 2.77–3.27 Å
O ×2; neighbours 1 P at 1.61 Å, 1 Te at 2.03 Å, 1 Ba at 2.86 Å
O ×2; neighbours 1 P at 1.52 Å, 3 Ba at 2.67–3.53 Å
O ×2; neighbours 1 P at 1.59 Å, 1 Te at 2.06 Å, 2 Ba at 2.84–3.48 Å
O ×2; neighbours 1 P at 1.55 Å, 1 Te at 2.18 Å, 2 Ba at 2.81–3.34 Å
O ×2; neighbours 1 P at 1.52 Å, 3 Ba at 2.65–2.92 Å
Volume 210.2 Å³ per formula unit, formation energy -38.07 eV per formula unit

---

### BaThP2O8
Space group C2/c (No. 15), 48 atoms in the conventional cell
Cell: a = 12.663 Å, b = 5.415 Å, c = 9.485 Å, β = 101.84 °
Ba ×4; neighbours 14 O at 2.80–3.49 Å
Th ×4; neighbours 10 O at 2.35–3.30 Å
P ×8; neighbours 4 O at 1.53–1.54 Å
O ×8; neighbours 1 P at 1.54 Å, 1 Th at 2.45 Å, 2 Ba at 3.00 Å
O ×8; neighbours 1 P at 1.53 Å, 1 Th at 2.35 Å, 2 Ba at 2.96–3.49 Å
O ×8; neighbours 1 P at 1.54 Å, 2 Th at 2.49–3.30 Å, 1 Ba at 2.80 Å
O ×8; neighbours 1 P at 1.54 Å, 1 Th at 2.39 Å, 2 Ba at 2.97–3.24 Å
Volume 159.1 Å³ per formula unit, formation energy -40.05 eV per formula unit

---

### BaTi2P4O14
Space group C2/c (No. 15), 84 atoms in the conventional cell
Cell: a = 10.633 Å, b = 10.545 Å, c = 9.784 Å, β = 102.54 °
Ba ×4; neighbours 12 O at 2.80–3.33 Å
Ti ×4; neighbours 6 O at 1.97–2.07 Å
Ti ×4; neighbours 6 O at 1.98–2.09 Å
P ×8; neighbours 4 O at 1.51–1.61 Å
P ×8; neighbours 4 O at 1.51–1.59 Å
O ×8; neighbours 1 P at 1.51 Å, 1 Ti at 2.07 Å, 1 Ba at 2.80 Å
O ×8; neighbours 1 P at 1.52 Å, 1 Ti at 2.09 Å, 1 Ba at 3.02 Å
O ×8; neighbours 1 P at 1.51 Å, 1 Ti at 1.97 Å, 1 Ba at 3.09 Å
O ×8; neighbours 2 P at 1.59 Å, 1 Ba at 3.33 Å
O ×8; neighbours 1 P at 1.51 Å, 1 Ti at 1.98 Å
O ×8; neighbours 1 P at 1.53 Å, 1 Ti at 2.09 Å, 1 Ba at 2.80 Å
O ×8; neighbours 1 P at 1.51 Å, 1 Ti at 2.05 Å, 1 Ba at 2.88 Å
Volume 267.7 Å³ per formula unit, formation energy -60.67 eV per formula unit

---

TlBaP3O11
Space group P2_1/c (No. 14), 64 atoms in the conventional cell
Cell: a = 6.790 Å, b = 12.128 Å, c = 12.645 Å, β = 111.10 °
Ba ×4; neighbours 9 O at 2.69–3.35 Å
Tl ×4; neighbours 6 O at 2.00–3.00 Å
P ×4; neighbours 4 O at 1.48–1.61 Å
P ×4; neighbours 4 O at 1.48–1.60 Å
P ×4; neighbours 4 O at 1.46–1.62 Å
O ×4; neighbours 2 P at 1.59 Å
O ×4; neighbours 2 P at 1.60–1.62 Å
O ×4; neighbours 2 P at 1.60 Å, 1 Ba at 3.35 Å
O ×4; neighbours 1 P at 1.49 Å, 1 Tl at 2.54 Å, 1 Ba at 2.72 Å
O ×4; neighbours 1 P at 1.48 Å, 2 Ba at 2.73–2.83 Å
O ×4; neighbours 1 P at 1.50 Å, 1 Tl at 2.38 Å, 1 Ba at 2.90 Å
O ×4; neighbours 1 P at 1.48 Å, 1 Ba at 2.76 Å, 1 Tl at 3.00 Å
O ×4; neighbours 1 P at 1.50 Å, 1 Tl at 2.39 Å, 1 Ba at 2.87 Å
O ×4; neighbours 1 P at 1.46 Å, 1 Ba at 2.69 Å
O ×4; neighbours 1 Tl at 2.00 Å
O ×4; neighbours 1 Tl at 2.03 Å, 1 Ba at 2.84 Å
Volume 242.9 Å³ per formula unit, formation energy -32.33 eV per formula unit

---

Ba2UP2O10
Space group P-1 (No. 2), 30 atoms in the conventional cell
Cell: a = 6.723 Å, b = 8.574 Å, c = 9.068 Å, α = 104.95 °, β = 94.00 °, γ = 110.97 °
Ba ×2; neighbours 11 O at 2.70–3.64 Å
Ba ×2; neighbours 10 O at 2.61–3.54 Å
U ×2; neighbours 7 O at 1.80–2.51 Å
P ×2; neighbours 4 O at 1.51–1.57 Å
P ×2; neighbours 4 O at 1.51–1.56 Å
O ×2; neighbours 1 P at 1.52 Å, 3 Ba at 2.79–2.95 Å
O ×2; neighbours 1 P at 1.55 Å, 1 U at 2.30 Å, 2 Ba at 2.89–3.02 Å
O ×2; neighbours 1 P at 1.57 Å, 1 U at 2.31 Å, 2 Ba at 2.94–2.96 Å
O ×2; neighbours 1 P at 1.51 Å, 2 Ba at 2.61–2.70 Å
O ×2; neighbours 1 P at 1.55 Å, 1 U at 2.47 Å, 2 Ba at 2.76–2.92 Å
O ×2; neighbours 1 P at 1.56 Å, 1 U at 2.31 Å, 2 Ba at 2.89–2.91 Å
O ×2; neighbours 1 U at 1.80 Å, 2 Ba at 2.86–3.47 Å
O ×2; neighbours 1 P at 1.51 Å, 2 Ba at 2.63–2.84 Å
O ×2; neighbours 1 U at 1.80 Å, 2 Ba at 2.94–3.64 Å
O ×2; neighbours 1 P at 1.54 Å, 1 U at 2.51 Å, 2 Ba at 2.79–3.54 Å
Volume 231.9 Å³ per formula unit, formation energy -48.18 eV per formula unit